## Crystal structures (computed, ±1.2 kcal/mol per atom)

Rb
Space group R-3m (No. 166), 9 atoms in the conventional cell
Cell: a = 4.937 Å, c = 36.294 Å
Rb ×3 at 0.0000 0.0000 0.0000; neighbours 12 Rb at 4.94 Å
Rb ×6 at 0.6667 0.3333 0.1112; neighbours 12 Rb at 4.94 Å
Volume 85.1 Å³ per formula unit, formation energy 0 kcal/mol

PtTl2
Space group I4/mcm (No. 140), 12 atoms in the conventional cell
Cell: a = 6.741 Å, c = 5.580 Å
Tl ×8 at 0.6590 0.8410 0.0000; neighbours 4 Pt at 2.89 Å, 11 Tl at 3.03–3.59 Å
Pt ×4 at 0.5000 0.5000 0.7500; neighbours 2 Pt at 2.79 Å, 8 Tl at 2.89 Å
Volume 63.4 Å³ per formula unit, formation energy -9 kcal/mol

CrH10NSO10
Space group P2_1/c (No. 14), 92 atoms in the conventional cell
Cell: a = 11.298 Å, b = 6.807 Å, c = 13.376 Å, β = 122.76 °
Cr ×4 at 0.7742 0.7569 0.9872; neighbours 1 N at 1.68 Å, 5 O at 1.99–2.05 Å
H ×4 at 0.5514 0.7548 0.0017; neighbours 1 O at 0.98 Å
H ×4 at 0.6739 0.6247 0.1085; neighbours 1 O at 0.98 Å
H ×4 at 0.5244 0.7155 0.7910; neighbours 1 O at 0.98 Å
H ×4 at 0.6226 0.5383 0.7978; neighbours 1 O at 0.98 Å
H ×4 at 0.6595 0.0922 0.9898; neighbours 1 O at 0.98 Å
H ×4 at 0.6846 0.1185 0.8854; neighbours 1 O at 0.97 Å
H ×4 at 0.8371 0.9152 0.8437; neighbours 1 O at 0.99 Å
H ×4 at 0.9601 0.7658 0.9262; neighbours 1 O at 0.97 Å
H ×4 at 0.0040 0.8136 0.1928; neighbours 1 O at 0.98 Å
H ×4 at 0.8916 0.9688 0.1848; neighbours 1 O at 0.98 Å
S ×4 at 0.2823 0.7489 0.7937; neighbours 4 O at 1.47–1.49 Å
N ×4 at 0.8467 0.5331 0.0306; neighbours 1 O at 1.19 Å, 1 Cr at 1.68 Å
O ×4 at 0.6535 0.7330 0.0528; neighbours 2 H at 0.98 Å, 1 Cr at 1.99 Å
O ×4 at 0.6213 0.6727 0.8235; neighbours 2 H at 0.98 Å, 1 Cr at 2.00 Å
O ×4 at 0.6717 0.0209 0.9320; neighbours 2 H at 0.97 Å, 1 Cr at 2.05 Å
O ×4 at 0.8852 0.8442 0.9201; neighbours 2 H at 0.97–0.99 Å, 1 Cr at 1.99 Å
O ×4 at 0.9194 0.8899 0.1396; neighbours 2 H at 0.98 Å, 1 Cr at 2.01 Å
O ×4 at 0.8920 0.3718 0.0627; neighbours 1 N at 1.19 Å
O ×4 at 0.3790 0.7974 0.9200; neighbours 1 S at 1.47 Å
O ×4 at 0.2550 0.5353 0.7813; neighbours 1 S at 1.48 Å
O ×4 at 0.3502 0.7992 0.7277; neighbours 1 S at 1.49 Å
O ×4 at 0.1492 0.8561 0.7434; neighbours 1 S at 1.47 Å
Volume 216.3 Å³ per formula unit, formation energy -644 kcal/mol

Mg7Si4
Space group P1 (No. 1), 22 atoms in the conventional cell
Cell: a = 4.704 Å, b = 6.119 Å, c = 15.299 Å, α = 81.09 °, β = 87.35 °, γ = 89.30 °
Mg ×1 at 0.5899 0.7739 0.8784; neighbours 3 Si at 2.78–2.83 Å, 8 Mg at 2.89–3.52 Å
Mg ×1 at 0.1058 0.3721 0.7099; neighbours 5 Si at 2.58–2.77 Å, 6 Mg at 3.03–3.45 Å
Mg ×1 at 0.6407 0.0632 0.4844; neighbours 2 Si at 2.84–2.86 Å, 9 Mg at 2.90–3.44 Å
Mg ×1 at 0.6056 0.0641 0.6913; neighbours 6 Si at 2.76–3.11 Å, 6 Mg at 3.03–3.17 Å
Mg ×1 at 0.5929 0.2731 0.8653; neighbours 3 Si at 2.82–3.02 Å, 10 Mg at 3.03–3.50 Å
Mg ×1 at 0.6746 0.7391 0.3538; neighbours 4 Si at 2.79–3.02 Å, 9 Mg at 3.02–3.49 Å
Mg ×1 at 0.6581 0.3049 0.2747; neighbours 4 Si at 2.80–3.02 Å, 6 Mg at 3.09–3.49 Å
Mg ×1 at 0.6428 0.4991 0.5490; neighbours 1 Si at 2.73 Å, 10 Mg at 2.99–3.45 Å
Mg ×1 at 0.0829 0.5129 0.9365; neighbours 8 Mg at 2.89–3.25 Å, 1 Si at 2.96 Å
Mg ×1 at 0.0983 0.9917 0.0024; neighbours 3 Si at 2.65–2.78 Å, 8 Mg at 3.17–3.52 Å
Mg ×1 at 0.5586 0.3937 0.0589; neighbours 4 Si at 2.85–2.92 Å, 7 Mg at 2.99–3.45 Å
Mg ×1 at 0.5738 0.8836 0.1436; neighbours 6 Si at 2.81–3.12 Å, 5 Mg at 3.17–3.45 Å
Mg ×1 at 0.1471 0.7849 0.4819; neighbours 2 Si at 2.74–3.04 Å, 8 Mg at 2.90–3.43 Å
Mg ×1 at 0.1438 0.3466 0.4134; neighbours 3 Si at 2.66–2.86 Å, 10 Mg at 3.01–3.48 Å
Si ×1 at 0.0468 0.1973 0.1439; neighbours 2 Si at 2.44–2.45 Å, 6 Mg at 2.67–3.12 Å
Si ×1 at 0.0924 0.0027 0.8287; neighbours 1 Si at 2.43 Å, 7 Mg at 2.65–3.11 Å
Si ×1 at 0.6026 0.6073 0.7156; neighbours 2 Si at 2.60–2.63 Å, 6 Mg at 2.73–2.83 Å
Si ×1 at 0.1876 0.6466 0.2678; neighbours 2 Si at 2.42–2.44 Å, 5 Mg at 2.66–3.02 Å
Si ×1 at 0.0517 0.6006 0.1214; neighbours 2 Si at 2.42–2.44 Å, 6 Mg at 2.78–3.08 Å
Si ×1 at 0.1045 0.7962 0.7049; neighbours 4 Si at 2.43–2.63 Å, 3 Mg at 2.58–2.87 Å
Si ×1 at 0.1218 0.1152 0.5843; neighbours 1 Si at 2.47 Å, 7 Mg at 2.66–2.86 Å
Si ×1 at 0.1779 0.0312 0.2932; neighbours 2 Si at 2.44 Å, 7 Mg at 2.81–3.12 Å
Volume 217.3 Å³ per formula unit, formation energy 21 kcal/mol